Relaxed crystal structures (calculated, ±0.05 eV per atom)

K2Cd3S4
Space group Pnma (No. 62), 36 atoms in the conventional cell
Cell: a = 13.738 Å, b = 10.113 Å, c = 6.610 Å
K ×4; neighbours 7 S at 3.25–3.97 Å
K ×4; neighbours 6 S at 3.12–3.33 Å
Cd ×8; neighbours 4 S at 2.49–2.66 Å
Cd ×4; neighbours 4 S at 2.48–2.63 Å
S ×8; neighbours 3 Cd at 2.49–2.63 Å, 3 K at 3.12–3.29 Å
S ×4; neighbours 3 Cd at 2.54–2.66 Å, 4 K at 3.23–3.97 Å
S ×4; neighbours 3 Cd at 2.48–2.57 Å, 3 K at 3.31–3.33 Å
Volume 229.6 Å³ per formula unit, formation energy -9.22 eV per formula unit

DyIrSi3
Space group I4mm (No. 107), 10 atoms in the conventional cell
Cell: a = 4.150 Å, c = 9.737 Å
Dy ×2; neighbours 12 Si at 3.05–3.32 Å, 5 Ir at 3.29–3.38 Å, 4 Dy at 4.15 Å
Si ×2; neighbours 1 Ir at 2.31 Å, 4 Si at 2.54 Å, 4 Dy at 3.05 Å
Si ×4; neighbours 2 Ir at 2.35 Å, 2 Si at 2.54 Å, 4 Dy at 3.08–3.32 Å
Ir ×2; neighbours 5 Si at 2.31–2.35 Å, 5 Dy at 3.29–3.38 Å
Volume 83.8 Å³ per formula unit, formation energy -3.92 eV per formula unit
Same arrangement of atoms: HoIrSi3, EuIrGe3, LaFeGe3, NdRuSi3

Eu5Si3H
Space group I4/mcm (No. 140), 36 atoms in the conventional cell
Cell: a = 7.879 Å, c = 14.962 Å
Eu ×4; neighbours 6 Si at 3.20–3.74 Å, 8 Eu at 3.67 Å
Eu ×16; neighbours 1 H at 2.44 Å, 5 Si at 3.17–3.31 Å, 2 Eu at 3.67 Å
Si ×4; neighbours 10 Eu at 3.29–3.74 Å
Si ×8; neighbours 1 Si at 2.40 Å, 8 Eu at 3.17–3.31 Å
H ×4; neighbours 4 Eu at 2.44 Å
Volume 232.2 Å³ per formula unit, formation energy -4.78 eV per formula unit
Same arrangement of atoms: Ca5Ge3H

Ag2Cr3NbS8
Space group Pc (No. 7), 28 atoms in the conventional cell
Cell: a = 3.489 Å, b = 11.880 Å, c = 12.407 Å, β = 105.83 °
Nb ×2; neighbours 6 S at 2.27–2.65 Å
Cr ×2; neighbours 6 S at 2.33–2.47 Å
Cr ×2; neighbours 6 S at 2.39–2.45 Å
Cr ×2; neighbours 6 S at 2.37–2.72 Å
Ag ×2; neighbours 7 S at 2.58–2.97 Å
Ag ×2; neighbours 7 S at 2.60–3.09 Å
S ×2; neighbours 2 Cr at 2.38 Å, 3 Ag at 2.58–2.68 Å
S ×2; neighbours 2 Nb at 2.27–2.58 Å, 3 Ag at 2.67–2.97 Å
S ×2; neighbours 4 Cr at 2.40–2.72 Å
S ×2; neighbours 3 Cr at 2.45–2.47 Å, 1 Nb at 2.51 Å
S ×2; neighbours 3 Cr at 2.42 Å, 2 Ag at 2.62–2.68 Å
S ×2; neighbours 2 Nb at 2.36–2.65 Å, 1 Cr at 2.45 Å, 2 Ag at 2.73 Å
S ×2; neighbours 3 Cr at 2.33–2.37 Å, 2 Ag at 2.78 Å
S ×2; neighbours 2 Cr at 2.39–2.42 Å, 1 Nb at 2.47 Å, 2 Ag at 2.89–3.09 Å
Volume 247.4 Å³ per formula unit, formation energy -9.43 eV per formula unit


Relaxed crystal structures (±6 kJ/mol per atom)

Ba2YFe2F11
Space group P3_2 (No. 145), 48 atoms in the conventional cell
Cell: a = 7.766 Å, c = 13.290 Å
Ba ×3 at 0.2135 0.5031 0.6635
Ba ×3 at 0.8531 0.8704 0.7964
Y ×3 at 0.7807 0.3456 0.8943
Fe ×3 at 0.2858 0.3309 0.8921
Fe ×3 at 0.4068 0.0498 0.7186
F ×3 at 0.3466 0.4451 0.0369
F ×3 at 0.1408 0.0632 0.9476
F ×3 at 0.7548 0.7254 0.4926
F ×3 at 0.2565 0.6656 0.1804
F ×3 at 0.6499 0.0015 0.1909
F ×3 at 0.9325 0.7258 0.0856
F ×3 at 0.9916 0.3964 0.0093
F ×3 at 0.6916 0.8547 0.9962
F ×3 at 0.6078 0.4999 0.8976
F ×3 at 0.6737 0.3779 0.3876
F ×3 at 0.4984 0.0712 0.8682
Volume 231.4 Å³ per formula unit, formation energy -5520 kJ/mol
Same arrangement of atoms: Ba2YMn2F11, Ba2YV2F11

---

CoO2
Space group Cmcm (No. 63), 24 atoms in the conventional cell
Cell: a = 2.746 Å, b = 9.014 Å, c = 9.174 Å
Co ×8 at 0.0000 0.3657 0.0726
O ×8 at 0.5000 0.2344 0.3914
O ×4 at 0.0000 0.4404 0.2500
O ×4 at 0.5000 0.5000 0.0000
Volume 28.4 Å³ per formula unit, formation energy -228 kJ/mol

---

AcRh2Tl
Space group Fm-3m (No. 225), 16 atoms in the conventional cell
Cell: a = 6.901 Å
Ac ×4 at 0.5000 0.5000 0.0000
Tl ×4 at 0.0000 0.5000 0.0000
Rh ×8 at 0.2500 0.2500 0.7500
Volume 82.2 Å³ per formula unit, formation energy -133 kJ/mol
Same arrangement of atoms: CeAgCd2, SrIr2Ni, MgLaAg2, LiTmPd2

---

NaMg14Sn
Space group Amm2 (No. 38), 32 atoms in the conventional cell
Cell: a = 10.386 Å, b = 6.396 Å, c = 11.090 Å
Na ×2 at 0.5000 0.0000 0.6656
Mg ×2 at 0.0000 0.5000 0.6679
Mg ×2 at 0.0000 0.0000 0.6664
Mg ×4 at 0.5000 0.7447 0.4145
Mg ×4 at 0.0000 0.7518 0.4171
Mg ×8 at 0.2474 0.7486 0.5830
Mg ×4 at 0.2536 0.0000 0.3344
Mg ×4 at 0.2443 0.5000 0.3350
Sn ×2 at 0.5000 0.5000 0.6632
Volume 368.4 Å³ per formula unit, formation energy -16 kJ/mol

---

Na2EuMnO6
Space group P1 (No. 1), 40 atoms in the conventional cell
Cell: a = 7.744 Å, b = 7.911 Å, c = 8.109 Å, α = 89.81 °, β = 87.16 °, γ = 89.73 °
Na ×1 at 0.4490 0.4769 0.5056
Na ×1 at 0.9657 0.0005 0.9957
Na ×1 at 0.9821 0.4952 0.9721
Na ×1 at 0.0073 0.9866 0.5005
Na ×1 at 0.5432 0.9697 0.0140
Na ×1 at 0.4781 0.0124 0.4828
Na ×1 at 0.5363 0.5409 0.9961
Na ×1 at 0.9953 0.4899 0.5124
Eu ×1 at 0.2858 0.7497 0.7522
Eu ×1 at 0.2510 0.2574 0.2303
Eu ×1 at 0.6965 0.2487 0.7413
Eu ×1 at 0.7660 0.7256 0.2690
Mn ×1 at 0.7326 0.2328 0.2625
Mn ×1 at 0.7794 0.7598 0.7523
Mn ×1 at 0.2590 0.7859 0.2312
Mn ×1 at 0.2084 0.2300 0.7260
O ×1 at 0.8613 0.4456 0.2493
O ×1 at 0.7928 0.5160 0.7603
O ×1 at 0.2149 0.5451 0.2675
O ×1 at 0.1947 0.4772 0.7261
O ×1 at 0.6644 0.2665 0.4782
O ×1 at 0.2635 0.2388 0.5086
O ×1 at 0.8258 0.7514 0.5268
O ×1 at 0.2720 0.7908 0.4728
O ×1 at 0.5438 0.3331 0.1914
O ×1 at 0.4641 0.6839 0.3076
O ×1 at 0.4015 0.3369 0.8203
O ×1 at 0.5621 0.6488 0.7260
O ×1 at 0.7008 0.0184 0.2751
O ×1 at 0.6800 0.9570 0.7464
O ×1 at 0.3433 0.9948 0.2232
O ×1 at 0.3086 0.0358 0.7483
O ×1 at 0.7354 0.2228 0.0209
O ×1 at 0.1674 0.2518 0.9650
O ×1 at 0.7483 0.7499 0.0013
O ×1 at 0.3207 0.7485 0.0248
O ×1 at 0.9673 0.2021 0.2816
O ×1 at 0.0446 0.8338 0.2363
O ×1 at 0.9882 0.1973 0.7139
O ×1 at 0.9989 0.7915 0.7839
Volume 124.0 Å³ per formula unit, formation energy -1617 kJ/mol

---

NaAsO3
Space group P-1 (No. 2), 30 atoms in the conventional cell
Cell: a = 7.286 Å, b = 7.405 Å, c = 7.952 Å, α = 103.55 °, β = 91.75 °, γ = 90.43 °
Na ×2 at 0.7579 0.5775 0.7856
Na ×2 at 0.7464 0.0579 0.7751
Na ×2 at 0.9847 0.2531 0.5119
As ×2 at 0.5481 0.7202 0.3904
As ×2 at 0.7798 0.9497 0.1687
As ×2 at 0.7667 0.3774 0.1734
O ×2 at 0.6776 0.1652 0.1941
O ×2 at 0.3008 0.2321 0.4489
O ×2 at 0.3266 0.7358 0.4145
O ×2 at 0.5850 0.8488 0.2348
O ×2 at 0.0573 0.5559 0.6924
O ×2 at 0.0493 0.0434 0.6917
O ×2 at 0.2245 0.6266 0.0315
O ×2 at 0.5709 0.4953 0.2628
O ×2 at 0.1957 0.1365 0.0376
Volume 69.5 Å³ per formula unit, formation energy -845 kJ/mol